# Mixtures of solids and their lowest-energy products at 0 K (calculated, from a machine-learned potential)

2 B2S3 + 3 Tl -> B + 3 TlBS2   -13 ± 10 kcal/mol
Co2S3 + Y2S3: no products of lower energy found
GdBr3 + YBr3: no products of lower energy found
5 PdSe2 + 5 Zr -> 2 PdSe + ZrPd3 + 4 ZrSe2   -426 ± 18 kcal/mol
6 HBr + 2 Sm -> 3 H2 + 2 SmBr3   -316 ± 17 kcal/mol
RbF + NaF: no products of lower energy found
4 Co2S3 + 6 Ti -> 5 Co + 3 CoTi2S4   -392 ± 20 kcal/mol
ErCl3 + GeCl4: no products of lower energy found

EuSe + Tm2Se3 → EuTm2Se4   -0.30 ± 0.2 eV
2 HI + 2 Cs → H2 + 2 CsI   -7.22 ± 0.3 eV
BeS + Tl: no products of lower energy found

ThI4 + Pt: no products of lower energy found

6 GeS + 2 Nd2S3 ⟶ 3 Ge + Nd4Ge3S12
Formation energies (eV): GeS -0.61; Nd2S3 -12.11; Ge 0.00; Nd4Ge3S12 -28.64.
ΔE = 3×(0.00) + 1×(-28.64) − 6×(-0.61) − 2×(-12.11) = -0.76 ± 0.8 eV

NaCl + Pr: no products of lower energy found

8 MnS + 24 P2S3 -> 7 P4S5 + 3 P4S7 + 8 MnPS3   -464 ± 90 kJ/mol
GeI4 + BI3: no products of lower energy found

GdBr3 + PaBr5: no products of lower energy found
2 CCl3 + W -> 2 C + WCl6   -94 ± 4 kcal/mol
3 K2O + 2 Er -> 6 K + Er2O3   -203 ± 5 kcal/mol

NiCl2 + 2 Tl → Ni + 2 TlCl
Formation energies (eV): NiCl2 -3.24; Tl 0.00; Ni 0.00; TlCl -2.10.
ΔE = 1×(0.00) + 2×(-2.10) − 1×(-3.24) − 2×(0.00) = -0.96 ± 0.1 eV

CaO + Hg: no products of lower energy found

3 TlI + Er → 3 Tl + ErI3
Formation energies (eV): TlI -1.28; Er 0.00; Tl 0.00; ErI3 -6.02.
ΔE = 3×(0.00) + 1×(-6.02) − 3×(-1.28) − 1×(0.00) = -2.18 ± 0.14 eV

TiF4 + Ru: no products of lower energy found

3 CoF2 + 2 In → 3 Co + 2 InF3
Formation energies (eV): CoF2 -6.976; In 0.000; Co 0.000; InF3 -10.994.
ΔE = 3×(0.000) + 2×(-10.994) − 3×(-6.976) − 2×(0.000) ≈ -1.06 ± 0.2 eV

FeSe + Mg → Fe + MgSe
Formation energies (eV): FeSe -0.588; Mg 0.000; Fe 0.000; MgSe -3.044.
ΔE = 1×(0.000) + 1×(-3.044) − 1×(-0.588) − 1×(0.000) ≈ -2.46 ± 0.12 eV

ThO2 + Pr2O3: no products of lower energy found

MnS + Ba → Mn + BaS
Formation energies (eV): MnS -2.27; Ba 0.00; Mn 0.00; BaS -4.91.
ΔE = 1×(0.00) + 1×(-4.91) − 1×(-2.27) − 1×(0.00) = -2.64 ± 0.1 eV